Relaxed crystal structures (calculated, machine-learned potential, ±1.2 kcal/mol per atom)

### CH3Br
Space group Cmc2_1 (No. 36), 20 atoms in the conventional cell
Cell: a = 6.504 Å, b = 5.222 Å, c = 7.565 Å
H ×4; neighbours 1 C at 1.08 Å
H ×8; neighbours 1 C at 1.08 Å
C ×4; neighbours 3 H at 1.08 Å, 1 Br at 1.95 Å
Br ×4; neighbours 1 C at 1.95 Å
Volume 64.2 Å³ per formula unit, formation energy -24 kcal/mol

### HgH8C2NBr3
Space group P2_1/m (No. 11), 30 atoms in the conventional cell
Cell: a = 6.796 Å, b = 6.338 Å, c = 10.014 Å, β = 96.86 °
Hg ×2; neighbours 5 Br at 2.47–3.18 Å
H ×4; neighbours 1 C at 1.09 Å
H ×4; neighbours 1 N at 1.03 Å
H ×4; neighbours 1 C at 1.09 Å
H ×2; neighbours 1 C at 1.09 Å
H ×2; neighbours 1 N at 1.03 Å
C ×2; neighbours 2 H at 1.09 Å, 1 N at 1.49 Å, 1 C at 1.51 Å
C ×2; neighbours 3 H at 1.09 Å, 1 C at 1.51 Å
Br ×2; neighbours 3 Hg at 2.57–3.18 Å
Br ×2; neighbours 1 Hg at 2.63 Å
Br ×2; neighbours 1 Hg at 2.47 Å
N ×2; neighbours 3 H at 1.03 Å, 1 C at 1.49 Å
Volume 214.1 Å³ per formula unit, formation energy -139 kcal/mol